# Relaxed crystal structures (computed, ±5 kJ/mol per atom)

Sr2MgB2O6
Space group C2/m (No. 12), 22 atoms in the conventional cell
Cell: a = 9.000 Å, b = 5.125 Å, c = 6.069 Å, β = 118.72 °
Sr ×4 at 0.7092 0.0000 0.6838; neighbours 9 O at 2.57–2.70 Å
Mg ×2 at 0.0000 0.5000 0.0000; neighbours 6 O at 2.07–2.12 Å
B ×4 at 0.9374 0.0000 0.2367; neighbours 3 O at 1.37 Å
O ×4 at 0.7677 0.0000 0.1625; neighbours 1 B at 1.37 Å, 1 Mg at 2.12 Å, 3 Sr at 2.69 Å
O ×8 at 0.9756 0.2317 0.7307; neighbours 1 B at 1.38 Å, 1 Mg at 2.07 Å, 3 Sr at 2.57–2.64 Å
Volume 122.8 Å³ per formula unit, formation energy -3374 kJ/mol

Li2BaTl
Space group R-3m (No. 166), 12 atoms in the conventional cell
Cell: a = 4.793 Å, c = 16.987 Å
Ba ×3 at 0.3333 0.6667 0.6667; neighbours 8 Li at 3.34–3.61 Å, 6 Tl at 3.96 Å, 6 Ba at 4.79 Å
Li ×6 at 0.6667 0.3333 0.5301; neighbours 3 Tl at 2.81 Å, 3 Li at 2.95 Å, 4 Ba at 3.34–3.61 Å
Tl ×3 at 0.0000 0.0000 0.5000; neighbours 6 Li at 2.81 Å, 6 Ba at 3.96 Å
Volume 112.7 Å³ per formula unit, formation energy -109 kJ/mol

TiN4O12
Space group P2_1/c (No. 14), 68 atoms in the conventional cell
Cell: a = 7.611 Å, b = 13.287 Å, c = 10.072 Å, β = 124.69 °
Ti ×4 at 0.8232 0.6717 0.5413; neighbours 8 O at 2.05–2.07 Å
N ×4 at 0.5102 0.9345 0.8428; neighbours 3 O at 1.18–1.30 Å
N ×4 at 0.1405 0.7437 0.5611; neighbours 3 O at 1.18–1.30 Å
N ×4 at 0.6005 0.6739 0.9701; neighbours 3 O at 1.18–1.30 Å
N ×4 at 0.0078 0.9486 0.2731; neighbours 3 O at 1.18–1.29 Å
O ×4 at 0.0793 0.1345 0.7269; neighbours 1 N at 1.29 Å, 1 Ti at 2.07 Å
O ×4 at 0.2875 0.7190 0.0690; neighbours 1 N at 1.18 Å
O ×4 at 0.6676 0.9155 0.8335; neighbours 1 N at 1.28 Å, 1 Ti at 2.07 Å
O ×4 at 0.5372 0.8938 0.9706; neighbours 1 N at 1.30 Å, 1 Ti at 2.06 Å
O ×4 at 0.3582 0.9825 0.7476; neighbours 1 N at 1.18 Å
O ×4 at 0.6470 0.7162 0.8775; neighbours 1 N at 1.30 Å, 1 Ti at 2.05 Å
O ×4 at 0.6997 0.7165 0.1088; neighbours 1 N at 1.28 Å, 1 Ti at 2.07 Å
O ×4 at 0.4795 0.6058 0.9293; neighbours 1 N at 1.18 Å
O ×4 at 0.9853 0.9613 0.1367; neighbours 1 N at 1.29 Å, 1 Ti at 2.05 Å
O ×4 at 0.0097 0.6812 0.4521; neighbours 1 N at 1.28 Å, 1 Ti at 2.07 Å
O ×4 at 0.0959 0.0055 0.3826; neighbours 1 N at 1.18 Å
O ×4 at 0.0909 0.7381 0.1627; neighbours 1 N at 1.30 Å, 1 Ti at 2.06 Å
Volume 209.4 Å³ per formula unit, formation energy -1150 kJ/mol

Li3CrHP2O8
Space group P1 (No. 1), 15 atoms in the conventional cell
Cell: a = 4.908 Å, b = 5.063 Å, c = 6.141 Å, α = 91.58 °, β = 90.37 °, γ = 111.81 °
Li ×1 at 0.0087 0.9885 0.5077; neighbours 6 O at 2.00–2.25 Å
Li ×1 at 0.2784 0.6273 0.2441; neighbours 4 O at 1.95–2.24 Å
Li ×1 at 0.7061 0.3765 0.7620; neighbours 4 O at 1.95–2.12 Å
Cr ×1 at 0.9991 0.9990 0.9973; neighbours 6 O at 2.04–2.43 Å
P ×1 at 0.3648 0.6533 0.7473; neighbours 4 O at 1.53–1.55 Å
P ×1 at 0.6260 0.3463 0.2460; neighbours 4 O at 1.51–1.60 Å
H ×1 at 0.5340 0.0296 0.4910; neighbours 1 O at 1.03 Å
O ×1 at 0.2400 0.7478 0.9499; neighbours 1 P at 1.53 Å, 1 Li at 1.95 Å, 1 Cr at 2.05 Å
O ×1 at 0.7536 0.2462 0.0507; neighbours 1 P at 1.52 Å, 1 Li at 1.95 Å, 1 Cr at 2.06 Å
O ×1 at 0.2774 0.7750 0.5424; neighbours 1 P at 1.54 Å, 2 Li at 1.96–2.00 Å
O ×1 at 0.7095 0.2127 0.4573; neighbours 1 H at 1.03 Å, 1 P at 1.60 Å, 2 Li at 2.03–2.19 Å
O ×1 at 0.2608 0.3292 0.7304; neighbours 1 P at 1.53 Å, 2 Li at 2.12–2.15 Å, 1 Cr at 2.39 Å
O ×1 at 0.7468 0.6663 0.2752; neighbours 1 P at 1.51 Å, 2 Li at 2.15–2.24 Å, 1 Cr at 2.43 Å
O ×1 at 0.2891 0.2331 0.2371; neighbours 1 P at 1.54 Å, 2 Li at 2.01–2.25 Å, 1 Cr at 2.06 Å
O ×1 at 0.7057 0.7689 0.7616; neighbours 1 P at 1.55 Å, 2 Li at 1.99–2.19 Å, 1 Cr at 2.04 Å
Volume 141.6 Å³ per formula unit, formation energy -3462 kJ/mol

MgHo4Ge4
Space group Pnma (No. 62), 36 atoms in the conventional cell
Cell: a = 7.097 Å, b = 14.533 Å, c = 7.621 Å
Ho ×8 at 0.5077 0.4059 0.6822; neighbours 7 Ge at 2.94–3.24 Å, 2 Mg at 3.44–3.49 Å, 9 Ho at 3.60–4.53 Å
Ho ×8 at 0.8318 0.8735 0.6770; neighbours 6 Ge at 2.81–3.01 Å, 2 Mg at 3.31–3.38 Å, 8 Ho at 3.59–4.04 Å
Mg ×4 at 0.6623 0.7500 0.0178; neighbours 5 Ge at 2.71–3.14 Å, 8 Ho at 3.31–3.49 Å
Ge ×4 at 0.5257 0.7500 0.5915; neighbours 1 Ge at 2.56 Å, 1 Mg at 2.71 Å, 6 Ho at 2.87–3.09 Å
Ge ×4 at 0.7890 0.7500 0.3617; neighbours 1 Ge at 2.56 Å, 2 Mg at 2.77–2.80 Å, 6 Ho at 3.01–3.11 Å
Ge ×8 at 0.6709 0.9645 0.9654; neighbours 1 Ge at 2.69 Å, 7 Ho at 2.81–3.24 Å, 1 Mg at 3.14 Å
Volume 196.5 Å³ per formula unit, formation energy -793 kJ/mol

CaIn2
Space group Immm (No. 71), 12 atoms in the conventional cell
Cell: a = 4.868 Å, b = 7.607 Å, c = 8.576 Å
Ca ×2 at 0.0000 0.0000 0.5000; neighbours 12 In at 3.23–3.62 Å, 2 Ca at 3.80 Å
Ca ×2 at 0.0000 0.5000 0.5000; neighbours 12 In at 3.24–3.61 Å, 2 Ca at 3.80 Å
In ×8 at 0.5000 0.7052 0.6702; neighbours 4 In at 2.87–3.12 Å, 6 Ca at 3.23–3.62 Å
Volume 79.4 Å³ per formula unit, formation energy -134 kJ/mol